# Isostructural ZS2O8, Z = Ti, V, Cr and Ni, Pbca (No. 61) (calculated, ±0.03 eV/atom)

| compound | a (Å) | b (Å) | c (Å) | Z–O distance (Å) | energy of formation (eV/atom) |
| --- | --- | --- | --- | --- | --- |
| TiS2O8 | 8.952 | 12.862 | 9.127 | 1.89 | -1.909 |
| VS2O8 | 8.809 | 12.642 | 9.043 | 1.88 | -1.667 |
| CrS2O8 | 8.738 | 12.596 | 8.958 | 1.86 | -1.509 |
| NiS2O8 | 8.587 | 12.519 | 8.712 | 1.87 | -1.105 |

* * *

# Crystal structures of SO5 (±0.9 kcal/mol)

a) P2_1/c, 96.4 Å³ per formula unit, energy above the lowest 0.0 kcal/mol; a = 8.550 Å, b = 5.526 Å, c = 9.702 Å, β = 122.7 °
   S: 3 O at 1.41 Å
   O: 0 to 1 S at 1.41 Å, 0 to 1 O at 1.22 Å

b) P2_1, 83.9 Å³ per formula unit, energy above the lowest 101.0 kcal/mol; a = 6.218 Å, b = 6.933 Å, c = 7.797 Å, β = 92.8 °
   S: 4 O at 1.46–1.50 Å
   O: 0 to 1 S at 1.46–1.50 Å